## Crystal structure (calculated, from a machine-learned potential, ±3 kJ/mol per atom)

LiErSe2
Space group P4/mmm (No. 123), 4 atoms in the conventional cell
Cell: a = 4.029 Å, c = 5.468 Å
Li ×1 at 0.0000 0.0000 0.0000; neighbours 6 Se at 2.73–2.85 Å
Er ×1 at 0.5000 0.5000 0.5000; neighbours 6 Se at 2.73–2.85 Å
Se ×1 at 0.0000 0.0000 0.5000; neighbours 2 Li at 2.73 Å, 4 Er at 2.85 Å
Se ×1 at 0.5000 0.5000 0.0000; neighbours 2 Er at 2.73 Å, 4 Li at 2.85 Å
Volume 88.8 Å³ per formula unit, formation energy -725 kJ/mol
Same arrangement of atoms: LiPrS2, CeUN2, CeThS2, LiInSe2